Crystal structures (computed, ±0.05 eV per atom)

Ba2ZrO4
Space group I4/mmm (No. 139), 14 atoms in the conventional cell
Cell: a = 4.170 Å, c = 13.416 Å
Ba ×4 at 0.5000 0.5000 0.1472; neighbours 9 O at 2.62–2.95 Å
Zr ×2 at 0.0000 0.0000 0.0000; neighbours 6 O at 2.09–2.11 Å
O ×4 at 0.5000 0.5000 0.3425; neighbours 1 Zr at 2.11 Å, 5 Ba at 2.62–2.95 Å
O ×4 at 0.0000 0.5000 0.0000; neighbours 2 Zr at 2.09 Å, 4 Ba at 2.87 Å
Volume 116.7 Å³ per formula unit, formation energy -24.29 eV per formula unit

BaZrO3
Space group I4/mcm (No. 140), 20 atoms in the conventional cell
Cell: a = 5.913 Å, c = 8.370 Å
Ba ×4 at 0.0000 0.5000 0.2500; neighbours 12 O at 2.90–3.02 Å
Zr ×4 at 0.0000 0.0000 0.0000; neighbours 6 O at 2.09 Å
O ×4 at 0.5000 0.5000 0.2500; neighbours 2 Zr at 2.09 Å, 4 Ba at 2.96 Å
O ×8 at 0.7396 0.2396 0.0000; neighbours 2 Zr at 2.09 Å, 4 Ba at 2.90–3.02 Å
Volume 73.1 Å³ per formula unit, formation energy -18.41 eV per formula unit

Ba6ZrO8
Space group Fm-3m (No. 225), 60 atoms in the conventional cell
Cell: a = 10.714 Å
Ba ×24 at 0.5000 0.7500 0.2500; neighbours 6 O at 2.68–2.73 Å
Zr ×4 at 0.5000 0.5000 0.0000; neighbours 6 O at 2.15 Å
O ×24 at 0.2010 0.0000 0.0000; neighbours 1 Zr at 2.15 Å, 4 Ba at 2.73 Å
O ×8 at 0.7500 0.7500 0.2500; neighbours 6 Ba at 2.68 Å
Volume 307.5 Å³ per formula unit, formation energy -46.20 eV per formula unit

Ba5P4
Space group Pnma (No. 62), 36 atoms in the conventional cell
Cell: a = 8.304 Å, b = 16.458 Å, c = 8.381 Å
Ba ×4 at 0.2450 0.7500 0.9967; neighbours 6 P at 3.25–3.49 Å, 8 Ba at 3.91–3.99 Å
Ba ×8 at 0.0723 0.6020 0.3328; neighbours 6 P at 3.18–3.65 Å, 11 Ba at 3.69–5.24 Å
Ba ×8 at 0.9095 0.8964 0.8404; neighbours 6 P at 3.19–3.73 Å, 11 Ba at 3.69–5.24 Å
P ×4 at 0.8564 0.2500 0.4077; neighbours 1 P at 2.32 Å, 8 Ba at 3.32–3.73 Å
P ×4 at 0.6589 0.2500 0.6026; neighbours 1 P at 2.32 Å, 8 Ba at 3.31–3.65 Å
P ×8 at 0.2458 0.5525 0.9934; neighbours 7 Ba at 3.18–3.29 Å
Volume 286.3 Å³ per formula unit, formation energy -11.09 eV per formula unit

BaP8
Space group P-1 (No. 2), 18 atoms in the conventional cell
Cell: a = 6.723 Å, b = 7.209 Å, c = 8.551 Å, α = 86.14 °, β = 84.29 °, γ = 70.38 °
Ba ×2 at 0.7387 0.6623 0.3192; neighbours 12 P at 3.20–4.02 Å, 2 Ba at 4.80–5.24 Å
P ×2 at 0.4725 0.6701 0.7968; neighbours 3 P at 2.17–2.22 Å, 1 Ba at 3.41 Å
P ×2 at 0.0187 0.0396 0.6186; neighbours 3 P at 2.18–2.23 Å, 1 Ba at 3.20 Å
P ×2 at 0.0877 0.1877 0.2406; neighbours 3 P at 2.18–2.27 Å, 1 Ba at 3.50 Å
P ×2 at 0.1403 0.0534 0.0010; neighbours 3 P at 2.21–2.27 Å, 1 Ba at 3.50 Å
P ×2 at 0.2337 0.6759 0.3948; neighbours 2 P at 2.18–2.22 Å, 3 Ba at 3.31–3.49 Å
P ×2 at 0.2366 0.5787 0.1541; neighbours 3 P at 2.22 Å, 2 Ba at 3.37–4.02 Å
P ×2 at 0.3978 0.1196 0.3312; neighbours 2 P at 2.17 Å, 2 Ba at 3.32–3.37 Å
P ×2 at 0.4041 0.7763 0.0397; neighbours 3 P at 2.21 Å, 1 Ba at 3.32 Å
Volume 194.1 Å³ per formula unit, formation energy -3.56 eV per formula unit

Ba3P2
Space group Immm (No. 71), 10 atoms in the conventional cell
Cell: a = 4.676 Å, b = 6.282 Å, c = 14.895 Å
Ba ×4 at 0.5000 0.5000 0.7949; neighbours 4 P at 3.17–3.24 Å, 11 Ba at 4.14–4.97 Å
Ba ×2 at 0.0000 0.0000 0.0000; neighbours 4 P at 3.25 Å, 12 Ba at 4.39–4.97 Å
P ×4 at 0.0000 0.5000 0.6517; neighbours 6 Ba at 3.17–3.25 Å
Volume 218.8 Å³ per formula unit, formation energy -5.34 eV per formula unit

Ba4P3
Space group Pbam (No. 55), 56 atoms in the conventional cell
Cell: a = 12.491 Å, b = 13.164 Å, c = 11.238 Å
Ba ×4 at 0.6226 0.8707 0.0000; neighbours 4 P at 3.08–3.25 Å, 11 Ba at 4.08–4.58 Å
Ba ×4 at 0.5000 0.0000 0.3170; neighbours 4 P at 3.17–3.25 Å, 11 Ba at 3.84–4.57 Å
Ba ×8 at 0.6718 0.5666 0.1811; neighbours 6 P at 3.19–3.94 Å, 10 Ba at 3.91–4.64 Å
Ba ×4 at 0.2252 0.0819 0.5000; neighbours 6 P at 3.23–3.83 Å, 9 Ba at 3.50–4.45 Å
Ba ×8 at 0.4038 0.7361 0.2187; neighbours 6 P at 3.13–3.89 Å, 10 Ba at 3.84–4.94 Å
Ba ×4 at 0.3942 0.2937 0.5000; neighbours 6 P at 3.14–3.66 Å, 11 Ba at 3.50–4.94 Å
P ×4 at 0.1378 0.3607 0.5000; neighbours 8 Ba at 3.25–3.83 Å
P ×4 at 0.5337 0.4200 0.0000; neighbours 1 P at 2.27 Å, 6 Ba at 3.28–3.30 Å
P ×8 at 0.8359 0.3215 0.7357; neighbours 8 Ba at 3.08–3.94 Å
P ×4 at 0.1373 0.3871 0.0000; neighbours 6 Ba at 3.19–3.25 Å
P ×4 at 0.5000 0.5000 0.3971; neighbours 1 P at 2.31 Å, 8 Ba at 3.23–3.89 Å
Volume 231.0 Å³ per formula unit, formation energy -8.55 eV per formula unit

Ba3P2
Space group I-42d (No. 122), 80 atoms in the conventional cell
Cell: a = 9.735 Å, c = 29.161 Å
Ba ×16 at 0.4373 0.8133 0.6848; neighbours 6 P at 3.16–3.79 Å, 11 Ba at 3.70–4.67 Å
Ba ×16 at 0.1889 0.4309 0.6408; neighbours 5 P at 3.10–3.54 Å, 11 Ba at 3.64–4.87 Å
Ba ×16 at 0.9161 0.3374 0.5183; neighbours 5 P at 3.22–3.50 Å, 11 Ba at 3.56–4.90 Å
P ×8 at 0.5000 0.5000 0.6651; neighbours 8 Ba at 3.16–3.50 Å
P ×8 at 0.8789 0.2500 0.6250; neighbours 8 Ba at 3.21–3.59 Å
P ×16 at 0.7597 0.6396 0.5384; neighbours 8 Ba at 3.10–3.79 Å
Volume 172.7 Å³ per formula unit, formation energy -5.99 eV per formula unit